Crystal structures (calculated, machine-learned potential, ±6 kJ/mol per atom)

### NaSrYSeO6
Space group F-43m (No. 216), 40 atoms in the conventional cell
Cell: a = 7.904 Å
Na ×4 at 0.7500 0.7500 0.7500; neighbours 12 O at 2.80 Å
Sr ×4 at 0.7500 0.7500 0.2500; neighbours 12 O at 2.80 Å
Y ×4 at 0.5000 0.5000 0.0000; neighbours 6 O at 2.17 Å
Se ×4 at 0.5000 0.0000 0.0000; neighbours 6 O at 1.78 Å
O ×24 at 0.7249 0.0000 0.0000; neighbours 1 Se at 1.78 Å, 1 Y at 2.17 Å, 2 Na at 2.80 Å, 2 Sr at 2.80 Å
Volume 123.4 Å³ per formula unit, formation energy -2260 kJ/mol

---

### LiAc2Si
Space group Fm-3m (No. 225), 16 atoms in the conventional cell
Cell: a = 7.716 Å
Li ×4 at 0.5000 0.5000 0.5000; neighbours 8 Ac at 3.34 Å
Ac ×8 at 0.2500 0.2500 0.7500; neighbours 4 Si at 3.34 Å, 4 Li at 3.34 Å, 6 Ac at 3.86 Å
Si ×4 at 0.5000 0.5000 0.0000; neighbours 8 Ac at 3.34 Å
Volume 114.8 Å³ per formula unit, formation energy -86 kJ/mol

---

### Na7Y2Sc2SiP5O24
Space group P1 (No. 1), 123 atoms in the conventional cell
Cell: a = 9.060 Å, b = 9.082 Å, c = 22.056 Å, α = 89.76 °, β = 89.68 °, γ = 60.26 °
Na: neighbours 6 to 8 O at 2.22–3.04 Å
Y: neighbours 6 to 7 O at 2.14–2.91 Å
Sc: neighbours 6 O at 2.00–2.18 Å
Si: neighbours 4 O at 1.62 Å
P: neighbours 4 O at 1.52–1.55 Å
O: neighbours 0 to 1 P at 1.52–1.55 Å, 0 to 1 Sc at 2.00–2.18 Å, 0 to 3 Na at 2.22–3.04 Å, 0 to 2 Y at 2.14–2.91 Å, 0 to 1 Si at 1.62 Å
Volume 525.3 Å³ per formula unit, formation energy -11927 kJ/mol

---

### Na3Eu2Si2Se6
Space group Cm (No. 8), 26 atoms in the conventional cell
Cell: a = 7.167 Å, b = 12.394 Å, c = 7.790 Å, β = 107.92 °
Na ×2 at 0.5017 0.5000 0.9921; neighbours 6 Se at 2.97–3.26 Å
Na ×4 at 0.9968 0.6719 0.9939; neighbours 6 Se at 2.97–3.18 Å
Eu ×4 at 0.0000 0.8337 0.5020; neighbours 6 Se at 3.03–3.12 Å
Si ×2 at 0.9521 0.5000 0.3530; neighbours 3 Se at 2.30 Å, 1 Si at 2.34 Å
Si ×2 at 0.0554 0.5000 0.6690; neighbours 3 Se at 2.34 Å, 1 Si at 2.34 Å
Se ×4 at 0.7655 0.3481 0.2517; neighbours 1 Si at 2.30 Å, 3 Na at 2.98–3.18 Å, 2 Eu at 3.11 Å
Se ×4 at 0.2410 0.6592 0.7474; neighbours 1 Si at 2.35 Å, 3 Na at 2.97–3.04 Å, 2 Eu at 3.05 Å
Se ×2 at 0.2199 0.5000 0.2505; neighbours 1 Si at 2.30 Å, 3 Na at 3.02–3.26 Å, 2 Eu at 3.11 Å
Se ×2 at 0.7641 0.5000 0.7452; neighbours 1 Si at 2.34 Å, 3 Na at 3.01–3.08 Å, 2 Eu at 3.03 Å
Volume 329.2 Å³ per formula unit, formation energy -1628 kJ/mol

---

### Cr2FeO4
Space group I4_1/amd (No. 141), 28 atoms in the conventional cell, origin choice 2
Cell: a = 5.915 Å, c = 8.332 Å
Cr ×8 at 0.2500 0.7500 0.7500; neighbours 6 O at 1.99 Å
Fe ×4 at 0.5000 0.7500 0.3750; neighbours 4 O at 1.99 Å
O ×16 at 0.5000 0.4745 0.2381; neighbours 1 Fe at 1.99 Å, 3 Cr at 1.99 Å
Volume 72.9 Å³ per formula unit, formation energy -1442 kJ/mol

---

### Ho2CuGe4
Space group Amm2 (No. 38), 14 atoms in the conventional cell
Cell: a = 3.938 Å, b = 4.021 Å, c = 16.764 Å
Ho ×2 at 0.0000 0.5000 0.3944; neighbours 10 Ge at 2.94–3.13 Å, 1 Cu at 3.66 Å, 6 Ho at 3.94–4.03 Å
Ho ×2 at 0.5000 0.0000 0.1044; neighbours 10 Ge at 3.03–3.33 Å, 4 Cu at 3.06 Å, 6 Ho at 3.94–4.03 Å
Cu ×2 at 0.0000 0.5000 0.1760; neighbours 5 Ge at 2.32–2.45 Å, 5 Ho at 3.06–3.66 Å
Ge ×2 at 0.0000 0.0000 0.2599; neighbours 2 Cu at 2.45 Å, 4 Ge at 2.81 Å, 4 Ho at 3.02–3.27 Å
Ge ×2 at 0.5000 0.5000 0.2599; neighbours 2 Cu at 2.42 Å, 4 Ge at 2.81 Å, 4 Ho at 2.99–3.29 Å
Ge ×2 at 0.0000 0.5000 0.0376; neighbours 1 Cu at 2.32 Å, 2 Ge at 2.50 Å, 6 Ho at 3.03–3.13 Å
Ge ×2 at 0.5000 0.0000 0.4461; neighbours 2 Ge at 2.50 Å, 6 Ho at 2.94–3.33 Å
Volume 132.7 Å³ per formula unit, formation energy -435 kJ/mol

Crystal structures (±0.7 kcal/mol per atom)

CsRbZr6BCl15
Space group Pmma (No. 51), 96 atoms in the conventional cell
Cell: a = 18.609 Å, b = 14.018 Å, c = 9.707 Å
Cs ×2 at 0.7500 0.5000 0.3860
Cs ×2 at 0.0000 0.0000 0.0000
Rb ×4 at 0.7500 0.2517 0.8400
Zr ×2 at 0.7500 0.0000 0.5836
Zr ×4 at 0.3850 0.5000 0.0808
Zr ×8 at 0.9711 0.3839 0.1595
Zr ×8 at 0.8380 0.1164 0.3503
Zr ×2 at 0.7500 0.0000 0.1181
B ×2 at 0.7500 0.0000 0.3514
B ×2 at 0.0000 0.5000 0.0000
Cl ×4 at 0.0000 0.2457 0.0000
Cl ×8 at 0.8395 0.3751 0.0879
Cl ×4 at 0.9368 0.5000 0.3504
Cl ×4 at 0.7500 0.2552 0.3567
Cl ×8 at 0.9380 0.2509 0.3440
Cl ×8 at 0.8450 0.1280 0.0873
Cl ×8 at 0.4028 0.3710 0.2622
Cl ×2 at 0.7500 0.0000 0.8507
Cl ×4 at 0.9431 0.0000 0.3466
Cl ×8 at 0.8476 0.1269 0.6115
Cl ×2 at 0.7500 0.5000 0.8125
Volume 633.1 Å³ per formula unit, formation energy -1159 kcal/mol

---

CrCl2
Space group Pnnm (No. 58), 6 atoms in the conventional cell
Cell: a = 5.898 Å, b = 6.534 Å, c = 3.493 Å
Cr ×2 at 0.5000 0.0000 0.5000
Cl ×4 at 0.7708 0.6398 0.5000
Volume 67.3 Å³ per formula unit, formation energy -96 kcal/mol

---

CoCu2GeSe4
Space group Pmn2_1 (No. 31), 16 atoms in the conventional cell
Cell: a = 7.782 Å, b = 6.784 Å, c = 6.455 Å
Co ×2 at 0.5000 0.3429 0.5013
Cu ×4 at 0.2479 0.8246 0.5138
Ge ×2 at 0.5000 0.6679 0.0044
Se ×2 at 0.5000 0.3414 0.8781
Se ×4 at 0.2525 0.8394 0.8842
Se ×2 at 0.5000 0.6741 0.3727
Volume 170.4 Å³ per formula unit, formation energy -65 kcal/mol

---

CsZnVF6
Space group Imma (No. 74), 36 atoms in the conventional cell
Cell: a = 7.251 Å, b = 7.427 Å, c = 10.371 Å
Cs ×4 at 0.5000 0.2500 0.6202
V ×4 at 0.0000 0.0000 0.5000
Zn ×4 at 0.2500 0.2500 0.2500
F ×4 at 0.0000 0.2500 0.5640
F ×4 at 0.5000 0.7500 0.6769
F ×16 at 0.8119 0.4510 0.3770
Volume 139.6 Å³ per formula unit, formation energy -633 kcal/mol